## Crystal structures (calculated, machine-learned potential, ±0.05 eV/atom)

### Ba4Cu6PrGdO14
Space group Pmmm (No. 47), 26 atoms in the conventional cell
Cell: a = 3.830 Å, b = 3.886 Å, c = 23.309 Å
Ba ×2 at 0.0000 0.5000 0.8419
Ba ×2 at 0.0000 0.5000 0.3395
Pr ×1 at 0.0000 0.5000 0.5000
Gd ×1 at 0.0000 0.5000 0.0000
Cu ×2 at 0.5000 0.0000 0.9269
Cu ×2 at 0.5000 0.0000 0.4243
Cu ×2 at 0.5000 0.0000 0.7509
O ×2 at 0.5000 0.0000 0.8300
O ×2 at 0.5000 0.0000 0.3284
O ×2 at 0.5000 0.5000 0.7508
O ×2 at 0.0000 0.0000 0.9383
O ×2 at 0.0000 0.0000 0.4360
O ×2 at 0.5000 0.5000 0.9382
O ×2 at 0.5000 0.5000 0.4360
Volume 346.9 Å³ per formula unit, formation energy -2.085 eV/atom

### Mg3Mo12Se16
Space group P1 (No. 1), 31 atoms in the conventional cell
Cell: a = 6.878 Å, b = 7.042 Å, c = 14.981 Å, α = 76.64 °, β = 83.22 °, γ = 62.19 °
Mg ×1 at 0.8078 0.8656 0.0320
Mg ×1 at 0.1983 0.1464 0.9641
Mg ×1 at 0.9302 0.2058 0.7875
Mo ×1 at 0.8701 0.0390 0.4117
Mo ×1 at 0.6508 0.7142 0.7675
Mo ×1 at 0.7281 0.2677 0.5412
Mo ×1 at 0.7697 0.7224 0.4430
Mo ×1 at 0.7633 0.3000 0.2239
Mo ×1 at 0.6168 0.9520 0.5734
Mo ×1 at 0.3959 0.0552 0.4069
Mo ×1 at 0.2437 0.7133 0.7564
Mo ×1 at 0.2423 0.2840 0.5386
Mo ×1 at 0.2853 0.7335 0.4423
Mo ×1 at 0.3440 0.3025 0.2231
Mo ×1 at 0.1407 0.9654 0.5694
Se ×1 at 0.8348 0.9812 0.6976
Se ×1 at 0.8412 0.5174 0.6112
Se ×1 at 0.9496 0.5454 0.1684
Se ×1 at 0.8935 0.1573 0.0824
Se ×1 at 0.5737 0.8694 0.9047
Se ×1 at 0.5547 0.4151 0.8464
Se ×1 at 0.6643 0.4745 0.3757
Se ×1 at 0.7027 0.9616 0.2777
Se ×1 at 0.3115 0.0443 0.7027
Se ×1 at 0.3484 0.5291 0.6111
Se ×1 at 0.4221 0.6117 0.1646
Se ×1 at 0.4267 0.1631 0.0811
Se ×1 at 0.1088 0.8579 0.9079
Se ×1 at 0.0470 0.4736 0.8289
Se ×1 at 0.1660 0.4926 0.3743
Se ×1 at 0.1790 0.0118 0.2864
Volume 624.3 Å³ per formula unit, formation energy -0.398 eV/atom

### Tm2Mn12GaGe11
Space group P6mm (No. 183), 26 atoms in the conventional cell
Cell: a = 5.173 Å, c = 16.250 Å
Tm ×1 at 0.0000 0.0000 0.0015
Tm ×1 at 0.0000 0.0000 0.5010
Mn ×3 at 0.0000 0.5000 0.1236
Mn ×3 at 0.0000 0.5000 0.6257
Mn ×3 at 0.0000 0.5000 0.3750
Mn ×3 at 0.0000 0.5000 0.8744
Ga ×1 at 0.0000 0.0000 0.1745
Ge ×2 at 0.3333 0.6667 0.5005
Ge ×2 at 0.3333 0.6667 0.9994
Ge ×2 at 0.3333 0.6667 0.2481
Ge ×2 at 0.3333 0.6667 0.7501
Ge ×1 at 0.0000 0.0000 0.6728
Ge ×1 at 0.0000 0.0000 0.3295
Ge ×1 at 0.0000 0.0000 0.8286
Volume 376.6 Å³ per formula unit, formation energy -0.334 eV/atom
Same arrangement of atoms: Ho2Mn12GaGe11

### Li2GaSi
Space group I-4m2 (No. 119), 8 atoms in the conventional cell
Cell: a = 4.004 Å, c = 7.365 Å
Li ×2 at 0.0000 0.5000 0.7500
Li ×2 at 0.5000 0.5000 0.5000
Ga ×2 at 0.5000 0.0000 0.7500
Si ×2 at 0.5000 0.5000 0.0000
Volume 59.0 Å³ per formula unit, formation energy -0.143 eV/atom
Same arrangement of atoms: Li2ZnSb, Li2CuAu, Na2TlPb, RuOs2Sn